Crystal structures (computed, machine-learned potential, ±5 kJ/mol per atom)

Ba10Cu20Pr4YO40
Space group Cmmm (No. 65), 150 atoms in the conventional cell
Cell: a = 3.874 Å, b = 135.830 Å, c = 3.862 Å
Ba ×4; neighbours 10 O at 2.75–2.96 Å
Ba ×4; neighbours 10 O at 2.75–2.94 Å
Ba ×4; neighbours 10 O at 2.75–2.94 Å
Ba ×4; neighbours 10 O at 2.75–2.94 Å
Ba ×4; neighbours 10 O at 2.75–2.94 Å
Pr ×4; neighbours 8 O at 2.44 Å
Pr ×4; neighbours 8 O at 2.44 Å
Y ×2; neighbours 8 O at 2.39 Å
Cu ×4; neighbours 4 O at 1.82–1.94 Å
Cu ×4; neighbours 4 O at 1.83–1.94 Å
Cu ×4; neighbours 4 O at 1.83–1.94 Å
Cu ×4; neighbours 4 O at 1.83–1.94 Å
Cu ×4; neighbours 4 O at 1.83–1.94 Å
Cu ×4; neighbours 5 O at 1.95–2.26 Å
Cu ×4; neighbours 5 O at 1.95–2.23 Å
Cu ×4; neighbours 5 O at 1.95–2.23 Å
Cu ×4; neighbours 5 O at 1.95–2.23 Å
Cu ×4; neighbours 5 O at 1.95–2.23 Å
O ×4; neighbours 2 Cu at 1.95 Å, 2 Y at 2.40 Å, 2 Ba at 2.94 Å
O ×4; neighbours 2 Cu at 1.95 Å, 2 Pr at 2.45 Å, 2 Ba at 2.94 Å
O ×4; neighbours 2 Cu at 1.95 Å, 2 Pr at 2.45 Å, 2 Ba at 2.94 Å
O ×4; neighbours 2 Cu at 1.95 Å, 2 Pr at 2.45 Å, 2 Ba at 2.94 Å
O ×4; neighbours 2 Cu at 1.95 Å, 2 Pr at 2.45 Å, 2 Ba at 2.94 Å
O ×4; neighbours 2 Cu at 1.82–2.26 Å, 4 Ba at 2.75 Å
O ×4; neighbours 2 Cu at 1.83–2.23 Å, 4 Ba at 2.75 Å
O ×4; neighbours 2 Cu at 1.83–2.23 Å, 4 Ba at 2.75 Å
O ×4; neighbours 2 Cu at 1.83–2.23 Å, 4 Ba at 2.75 Å
O ×4; neighbours 2 Cu at 1.83–2.23 Å, 4 Ba at 2.75 Å
O ×4; neighbours 3 Cu at 1.87–1.94 Å, 2 Ba at 2.96 Å
O ×4; neighbours 3 Cu at 1.87–1.94 Å, 2 Ba at 2.94 Å
O ×4; neighbours 3 Cu at 1.87–1.94 Å, 2 Ba at 2.94 Å
O ×4; neighbours 3 Cu at 1.87–1.94 Å, 2 Ba at 2.94 Å
O ×4; neighbours 3 Cu at 1.87–1.94 Å, 2 Ba at 2.94 Å
O ×4; neighbours 2 Cu at 1.95 Å, 2 Y at 2.39 Å, 2 Ba at 2.94 Å
O ×4; neighbours 2 Cu at 1.95 Å, 2 Pr at 2.44 Å, 2 Ba at 2.94 Å
O ×4; neighbours 2 Cu at 1.95 Å, 2 Pr at 2.44 Å, 2 Ba at 2.94 Å
O ×4; neighbours 2 Cu at 1.95 Å, 2 Pr at 2.44 Å, 2 Ba at 2.94 Å
O ×4; neighbours 2 Cu at 1.95 Å, 2 Pr at 2.44 Å, 2 Ba at 2.94 Å
Volume 1016.2 Å³ per formula unit, formation energy -13938 kJ/mol

---

ZrVF6
Space group Fm-3m (No. 225), 32 atoms in the conventional cell
Cell: a = 8.128 Å
Zr ×4; neighbours 6 F at 2.00 Å
V ×4; neighbours 6 F at 2.06 Å
F ×24; neighbours 1 Zr at 2.00 Å, 1 V at 2.06 Å
Volume 134.3 Å³ per formula unit, formation energy -2763 kJ/mol

---

K2Na5Al7Si5O24
Space group P1 (No. 1), 86 atoms in the conventional cell
Cell: a = 11.869 Å, b = 12.220 Å, c = 12.765 Å, α = 90.07 °, β = 91.15 °, γ = 90.32 °
K: neighbours 4 to 5 O at 2.54–3.53 Å
Na: neighbours 4 to 5 O at 2.22–2.96 Å
Al: neighbours 4 O at 1.70–1.84 Å
Si: neighbours 4 O at 1.59–1.65 Å
O: neighbours 0 to 2 Si at 1.59–1.65 Å, 0 to 2 Al at 1.70–1.84 Å, 0 to 2 Na at 2.22–2.96 Å, 0 to 2 K at 2.54–3.53 Å
Volume 925.4 Å³ per formula unit, formation energy -12380 kJ/mol

---

RbVN2
Space group I-42d (No. 122), 16 atoms in the conventional cell
Cell: a = 5.756 Å, c = 8.179 Å
Rb ×4; neighbours 12 N at 3.09–3.67 Å
V ×4; neighbours 4 N at 1.80 Å
N ×8; neighbours 2 V at 1.80 Å, 6 Rb at 3.09–3.67 Å
Volume 67.7 Å³ per formula unit, formation energy -258 kJ/mol

---

Mg6SiSn
Space group Amm2 (No. 38), 16 atoms in the conventional cell
Cell: a = 4.985 Å, b = 6.433 Å, c = 10.584 Å
Mg ×4; neighbours 1 Si at 3.04 Å, 8 Mg at 3.08–3.22 Å, 2 Sn at 3.09 Å
Mg ×4; neighbours 8 Mg at 3.02–3.35 Å, 2 Si at 3.06 Å, 2 Sn at 3.11 Å
Mg ×2; neighbours 2 Sn at 3.07 Å, 10 Mg at 3.08–3.22 Å
Mg ×2; neighbours 10 Mg at 3.02–3.22 Å, 2 Si at 3.03 Å
Si ×2; neighbours 8 Mg at 3.03–3.06 Å
Sn ×2; neighbours 10 Mg at 3.07–3.11 Å
Volume 169.7 Å³ per formula unit, formation energy 16 kJ/mol

---

Sr4MgTi3O10
Space group Cm (No. 8), 36 atoms in the conventional cell
Cell: a = 5.438 Å, b = 5.434 Å, c = 18.284 Å, β = 98.00 °
Sr ×2; neighbours 12 O at 2.65–2.93 Å
Sr ×2; neighbours 8 O at 2.54–2.75 Å
Sr ×2; neighbours 5 O at 2.54–2.84 Å
Sr ×2; neighbours 9 O at 2.36–2.73 Å
Mg ×2; neighbours 4 O at 2.04 Å
Ti ×2; neighbours 6 O at 1.82–2.31 Å
Ti ×2; neighbours 5 O at 1.84–2.02 Å
Ti ×2; neighbours 6 O at 1.86–2.17 Å
O ×4; neighbours 2 Ti at 1.93 Å, 4 Sr at 2.65–2.72 Å
O ×2; neighbours 5 Sr at 2.36–2.84 Å
O ×2; neighbours 1 Ti at 1.86 Å, 5 Sr at 2.54–2.73 Å
O ×4; neighbours 2 Ti at 1.93 Å, 4 Sr at 2.54–2.93 Å
O ×2; neighbours 2 Ti at 1.82–2.17 Å, 4 Sr at 2.72 Å
O ×2; neighbours 2 Ti at 1.84–2.31 Å, 4 Sr at 2.75 Å
O ×4; neighbours 2 Ti at 2.02 Å, 2 Mg at 2.04 Å
Volume 267.5 Å³ per formula unit, formation energy -5448 kJ/mol

---

Ba2Mn2Si2O9
Space group Pbca (No. 61), 120 atoms in the conventional cell
Cell: a = 8.538 Å, b = 10.725 Å, c = 18.240 Å
Ba ×8; neighbours 9 O at 2.67–3.06 Å
Ba ×8; neighbours 11 O at 2.61–3.60 Å
Mn ×8; neighbours 5 O at 1.87–2.08 Å, 1 Mn at 2.82 Å
Mn ×8; neighbours 5 O at 1.86–2.10 Å, 1 Mn at 2.82 Å
Si ×8; neighbours 4 O at 1.60–1.67 Å
Si ×8; neighbours 4 O at 1.61–1.65 Å
O ×8; neighbours 2 Mn at 1.87 Å, 2 Ba at 2.61–2.77 Å
O ×8; neighbours 2 Si at 1.65–1.67 Å, 2 Ba at 2.86–3.28 Å
O ×8; neighbours 1 Si at 1.60 Å, 1 Mn at 2.10 Å, 2 Ba at 2.67–3.20 Å
O ×8; neighbours 1 Si at 1.61 Å, 1 Mn at 2.08 Å, 3 Ba at 2.75–3.27 Å
O ×8; neighbours 1 Si at 1.62 Å, 1 Mn at 1.94 Å, 2 Ba at 2.83–2.85 Å
O ×8; neighbours 1 Si at 1.63 Å, 1 Mn at 1.97 Å, 2 Ba at 2.81–2.88 Å
O ×8; neighbours 1 Si at 1.61 Å, 1 Mn at 1.94 Å, 3 Ba at 2.74–3.60 Å
O ×8; neighbours 2 Mn at 1.86 Å, 2 Ba at 2.67–2.76 Å
O ×8; neighbours 1 Si at 1.62 Å, 1 Mn at 1.95 Å, 2 Ba at 2.82–2.90 Å
Volume 208.8 Å³ per formula unit, formation energy -4266 kJ/mol

---

GeSe2
Space group Fdd2 (No. 43), 72 atoms in the conventional cell
Cell: a = 12.307 Å, b = 23.507 Å, c = 7.115 Å
Ge ×8; neighbours 4 Se at 2.36 Å
Ge ×16; neighbours 4 Se at 2.35–2.36 Å
Se ×16; neighbours 2 Ge at 2.36 Å
Se ×16; neighbours 2 Ge at 2.35 Å
Se ×16; neighbours 2 Ge at 2.35 Å
Volume 85.8 Å³ per formula unit, formation energy -91 kJ/mol


Crystal structure (±0.7 kcal/mol per atom)

### CaFe2O4
Space group Cm (No. 8), 84 atoms in the conventional cell
Cell: a = 10.754 Å, b = 6.143 Å, c = 14.969 Å, β = 90.64 °
Ca ×2; neighbours 4 O at 2.15–2.21 Å
Ca ×2; neighbours 6 O at 2.24–2.30 Å
Ca ×2; neighbours 6 O at 2.19–2.28 Å
Ca ×2; neighbours 6 O at 2.24–2.30 Å
Ca ×2; neighbours 6 O at 2.24–2.27 Å
Ca ×2; neighbours 6 O at 2.21–2.27 Å
Fe ×4; neighbours 6 O at 1.91–2.14 Å
Fe ×2; neighbours 4 O at 1.88–1.98 Å
Fe ×2; neighbours 6 O at 1.93–2.11 Å
Fe ×4; neighbours 6 O at 1.98–2.13 Å
Fe ×2; neighbours 4 O at 1.86–1.95 Å
Fe ×4; neighbours 6 O at 1.93–2.18 Å
Fe ×2; neighbours 4 O at 1.87–1.97 Å
Fe ×2; neighbours 4 O at 1.87–1.98 Å
Fe ×2; neighbours 4 O at 1.90–2.07 Å
O ×4; neighbours 2 Fe at 1.91–1.93 Å, 2 Ca at 2.15–2.19 Å
O ×2; neighbours 3 Fe at 1.92–2.12 Å, 1 Ca at 2.28 Å
O ×2; neighbours 3 Fe at 2.00 Å, 1 Ca at 2.21 Å
O ×4; neighbours 2 Fe at 1.88–1.98 Å, 2 Ca at 2.24 Å
O ×2; neighbours 3 Fe at 1.97–2.13 Å, 1 Ca at 2.30 Å
O ×2; neighbours 3 Fe at 1.95–2.08 Å, 1 Ca at 2.27 Å
O ×4; neighbours 2 Fe at 1.87–1.99 Å, 2 Ca at 2.23–2.26 Å
O ×2; neighbours 3 Fe at 1.90–2.14 Å, 1 Ca at 2.28 Å
O ×2; neighbours 3 Fe at 1.98–2.10 Å, 1 Ca at 2.29 Å
O ×4; neighbours 2 Fe at 1.86–1.98 Å, 2 Ca at 2.25 Å
O ×2; neighbours 3 Fe at 1.97–2.13 Å, 1 Ca at 2.28 Å
O ×4; neighbours 2 Fe at 1.87–2.00 Å, 2 Ca at 2.24 Å
O ×2; neighbours 2 Fe at 1.93 Å, 2 Ca at 2.21 Å
O ×2; neighbours 3 Fe at 1.96–2.10 Å, 1 Ca at 2.27 Å
O ×2; neighbours 3 Fe at 1.93–2.15 Å, 1 Ca at 2.30 Å
O ×2; neighbours 4 Fe at 2.07–2.18 Å
O ×4; neighbours 3 Fe at 1.92–2.09 Å, 1 Ca at 2.27 Å
O ×2; neighbours 3 Fe at 1.98–2.08 Å, 1 Ca at 2.25 Å
Volume 82.4 Å³ per formula unit, formation energy -339 kcal/mol